Crystal structures (calculated, machine-learned potential, ±1.2 kcal/mol per atom)

### W2NO6
Space group Cc (No. 9), 36 atoms in the conventional cell
Cell: a = 10.251 Å, b = 10.220 Å, c = 7.213 Å, β = 134.71 °
W ×4; neighbours 6 O at 1.78–2.09 Å
W ×4; neighbours 6 O at 1.79–2.06 Å
N ×4
O ×4; neighbours 2 W at 1.79–2.06 Å
O ×4; neighbours 2 W at 1.79–2.06 Å
O ×4; neighbours 2 W at 1.80–2.06 Å
O ×4; neighbours 2 W at 1.79–2.06 Å
O ×4; neighbours 2 W at 1.78–2.09 Å
O ×4; neighbours 2 W at 1.79–2.05 Å
Volume 134.3 Å³ per formula unit, formation energy -288 kcal/mol

### NaMg6Bi
Space group Amm2 (No. 38), 16 atoms in the conventional cell
Cell: a = 5.243 Å, b = 6.366 Å, c = 11.577 Å
Na ×2; neighbours 2 Bi at 3.18 Å, 10 Mg at 3.23–3.34 Å
Mg ×4; neighbours 8 Mg at 3.16–3.23 Å, 2 Na at 3.27–3.34 Å, 2 Bi at 3.27–3.34 Å
Mg ×4; neighbours 8 Mg at 3.14–3.43 Å, 2 Na at 3.23 Å, 2 Bi at 3.23 Å
Mg ×2; neighbours 10 Mg at 3.18–3.36 Å, 2 Na at 3.26 Å
Mg ×2; neighbours 10 Mg at 3.18–3.43 Å, 2 Bi at 3.33 Å
Bi ×2; neighbours 2 Na at 3.18 Å, 10 Mg at 3.23–3.34 Å
Volume 193.2 Å³ per formula unit, formation energy -7 kcal/mol

### CaFe4S8
Space group R-3m (No. 166), 39 atoms in the conventional cell
Cell: a = 6.872 Å, c = 16.951 Å
Ca ×3; neighbours 6 S at 2.63 Å
Fe ×3; neighbours 6 S at 2.25 Å
Fe ×9; neighbours 6 S at 2.34 Å
S ×18; neighbours 3 Fe at 2.25–2.35 Å, 1 Ca at 2.63 Å
S ×6; neighbours 3 Fe at 2.34 Å
Volume 231.1 Å³ per formula unit, formation energy -168 kcal/mol
Same arrangement of atoms: MgFe4S8, MgNi4O8, ZnFe4S8, MgCo4S8